Crystal structures of Cu4O3 (computed, machine-learned potential, ±7 meV/atom)

1) P4/mmm, 72.7 Å³ per formula unit, energy above the lowest 117 meV/atom; a = 2.845 Å, c = 8.985 Å
   Cu (0.500, 0.500, 0.774): 5 O at 2.02–2.46 Å
   Cu (0.000, 0.000, 0.000): 2 O at 1.88 Å
   Cu (0.000, 0.000, 0.500): 4 O at 2.01 Å
   O (0.000, 0.000, 0.209): 5 Cu at 1.88–2.02 Å
   O (0.500, 0.500, 0.500): 6 Cu at 2.01–2.46 Å

2) I4_1/amd, 82.7 Å³ per formula unit, energy above the lowest 0 meV/atom; a = 5.794 Å, c = 9.861 Å; origin choice 2
   Cu (0.250, 0.250, 0.250): 4 O at 1.90–1.97 Å
   Cu (0.000, 0.500, 0.000): 2 O at 1.84 Å
   O (0.500, 0.250, 0.125): 4 Cu at 1.90 Å
   O (0.500, 0.750, 0.135): 4 Cu at 1.84–1.97 Å


Crystal structures of Cu4P2O9 (±2 kcal/mol)

a) P-1, 166.9 Å³ per formula unit, energy above the lowest 1.1 kcal/mol
   Cu: 4 to 5 O at 1.90–2.41 Å
   P: 4 O at 1.51–1.58 Å
   O: 0 to 1 P at 1.51–1.58 Å, 1 to 4 Cu at 1.90–2.41 Å

b) Pnma, 168.3 Å³ per formula unit, energy above the lowest 0.0 kcal/mol
   Cu: 5 O at 1.85–2.33 Å
   P: 4 O at 1.49–1.56 Å
   O: 1 to 4 Cu at 1.85–2.33 Å, 0 to 1 P at 1.49–1.56 Å


Crystal structures of Cu4PtO5 (±7 meV/atom)

a) P2/m, 110.8 Å³ per formula unit, energy above the lowest 0 meV/atom; a = 5.970 Å, b = 2.884 Å, c = 12.946 Å, β = 96.1 °
   Cu: 4 O at 1.93–1.95 Å
   Pt: 4 O at 2.02 Å
   O: 3 to 4 Cu at 1.93–1.95 Å, 0 to 1 Pt at 2.02 Å
b) P2/m, 111.0 Å³ per formula unit, energy above the lowest 4 meV/atom; a = 4.171 Å, b = 5.166 Å, c = 10.476 Å, β = 100.3 °
   Cu: 4 O at 1.92–1.97 Å
   Pt: 4 O at 2.01–2.03 Å
   O: 2 to 4 Cu at 1.92–1.97 Å, 0 to 2 Pt at 2.01–2.03 Å


Crystal structures of Cu4Se3O10

a) P2_1/c, 235.7 Å³ per formula unit, relative energy 1 meV/atom; a = 17.666 Å, b = 13.431 Å, c = 15.898 Å, β = 90.8 °
   Cu: 4 to 5 O at 1.89–2.42 Å
   Se: 3 O at 1.65–1.74 Å
   O: 1 to 4 Cu at 1.89–2.42 Å, 0 to 1 Se at 1.65–1.74 Å

b) P-1, 238.1 Å³ per formula unit, relative energy 0 meV/atom; a = 7.933 Å, b = 8.122 Å, c = 8.342 Å, α = 77.5 °, β = 65.4 °, γ = 81.7 °
   Cu: 5 O at 1.91–2.34 Å
   Se: 3 O at 1.67–1.74 Å
   O: 1 to 4 Cu at 1.91–2.34 Å, 0 to 1 Se at 1.67–1.74 Å


Crystal structures of Cu4Sn7S16 (±17 kJ/mol)

A) R3m, 556.6 Å³ per formula unit, relative energy 0.0 kJ/mol; a = 7.341 Å, c = 35.784 Å
   Cu: 4 to 6 S at 2.23–2.94 Å
   Sn: 6 S at 2.50–2.60 Å
   S: 2 to 3 Sn at 2.50–2.60 Å, 0 to 2 Cu at 2.23–2.94 Å

B) Cm, 556.6 Å³ per formula unit, relative energy 0.0 kJ/mol; a = 24.233 Å, b = 7.340 Å, c = 20.729 Å, β = 115.1 °
   Cu: 3 to 6 S at 2.22–2.95 Å
   Sn: 6 S at 2.50–2.60 Å
   S: 0 to 2 Cu at 2.22–2.95 Å, 2 to 3 Sn at 2.50–2.60 Å


Crystal structures of Cu4SnP10 (±7 meV/atom)

a) R3m, 266.7 Å³ per formula unit, relative energy 0 meV/atom; a = 7.219 Å, c = 17.732 Å
   Cu: 3 to 4 P at 2.25–2.27 Å, 0 to 1 Sn at 2.83 Å
   Sn: 3 P at 2.69 Å, 3 Cu at 2.83 Å
   P: 2 to 3 P at 2.17–2.19 Å, 1 to 2 Cu at 2.25–2.27 Å, 0 to 1 Sn at 2.69 Å
b) Cm, 272.6 Å³ per formula unit, relative energy 331 meV/atom; a = 11.318 Å, b = 7.408 Å, c = 7.891 Å, β = 124.5 °
   Cu: 1 to 3 Cu at 2.43–2.49 Å, 2 to 6 P at 2.25–2.99 Å, 0 to 1 Sn at 2.73–3.31 Å
   Sn: 5 P at 2.71–2.86 Å, 2 Cu at 2.73–3.31 Å
   P: 1 to 4 P at 2.14–2.29 Å, 0 to 1 Sn at 2.71–2.86 Å, 0 to 3 Cu at 2.25–2.99 Å